Crystal structures (calculated, ±5 kJ/mol per atom)

### MgTi
Space group Pm-3m (No. 221), 2 atoms in the conventional cell
Cell: a = 3.355 Å
Mg ×1; neighbours 8 Ti at 2.91 Å, 6 Mg at 3.36 Å
Ti ×1; neighbours 8 Mg at 2.91 Å, 6 Ti at 3.36 Å
Volume 37.8 Å³ per formula unit, formation energy 46 kJ/mol
Same arrangement of atoms: DyTh, MnAl, HfRu, ZrPt

### Mg5Ti
Space group P-62m (No. 189), 6 atoms in the conventional cell
Cell: a = 5.468 Å, c = 5.004 Å
Mg ×3; neighbours 2 Ti at 3.08 Å, 10 Mg at 3.10–3.18 Å
Mg ×2; neighbours 9 Mg at 3.10–3.16 Å, 3 Ti at 3.16 Å
Ti ×1; neighbours 12 Mg at 3.08–3.16 Å
Volume 129.6 Å³ per formula unit, formation energy 94 kJ/mol
Same arrangement of atoms: Mg5In, Mg5Sn, Mg5Pb, Mg5Bi